# Crystal structures (computed, ±0.7 kcal/mol per atom)

### Li4Cu3Nb3Te2O16
Space group Cm (No. 8), 56 atoms in the conventional cell
Cell: a = 11.037 Å, b = 5.977 Å, c = 10.415 Å, β = 90.19 °
Li ×2 at 0.8411 0.5000 0.1414; neighbours 3 O at 1.92–1.99 Å
Li ×2 at 0.5187 0.5000 0.9993; neighbours 4 O at 1.92–2.31 Å
Li ×2 at 0.9843 0.0000 0.5202; neighbours 4 O at 1.93–2.01 Å
Li ×2 at 0.6461 0.0000 0.5939; neighbours 4 O at 1.92–2.08 Å
Nb ×2 at 0.6720 0.5000 0.7543; neighbours 6 O at 1.82–2.28 Å
Nb ×4 at 0.5962 0.7521 0.2911; neighbours 6 O at 1.83–2.17 Å
Cu ×4 at 0.9084 0.2540 0.7813; neighbours 6 O at 1.94–2.45 Å
Cu ×2 at 0.8485 0.0000 0.2206; neighbours 3 O at 1.92–2.01 Å
Te ×2 at 0.8626 0.5000 0.5005; neighbours 3 O at 1.88–1.93 Å
Te ×2 at 0.6806 0.0000 0.9764; neighbours 3 O at 1.90–1.92 Å
O ×4 at 0.9414 0.2588 0.4195; neighbours 1 Te at 1.88 Å, 1 Li at 1.93 Å, 1 Nb at 2.17 Å
O ×2 at 0.9656 0.5000 0.6509; neighbours 1 Te at 1.93 Å, 1 Li at 2.08 Å, 2 Cu at 2.10 Å
O ×2 at 0.8242 0.5000 0.8641; neighbours 2 Cu at 1.94 Å, 1 Nb at 2.03 Å
O ×2 at 0.9942 0.0000 0.7079; neighbours 2 Cu at 1.95 Å, 1 Li at 1.96 Å, 1 Nb at 2.02 Å
O ×2 at 0.5192 0.5000 0.1836; neighbours 1 Li at 1.92 Å, 1 Cu at 1.92 Å, 2 Nb at 2.06 Å
O ×4 at 0.7218 0.2683 0.6548; neighbours 1 Nb at 1.82 Å, 1 Li at 1.92 Å, 1 Cu at 2.44 Å
O ×2 at 0.8353 0.0000 0.8922; neighbours 1 Te at 1.92 Å, 2 Cu at 2.07 Å, 1 Li at 2.31 Å
O ×2 at 0.6293 0.5000 0.4042; neighbours 2 Nb at 1.95 Å, 1 Li at 2.01 Å
O ×4 at 0.7369 0.7361 0.1998; neighbours 1 Nb at 1.83 Å, 1 Li at 1.92 Å, 1 Cu at 2.01 Å
O ×2 at 0.6513 0.0000 0.3989; neighbours 2 Nb at 1.95 Å, 1 Li at 2.03 Å
O ×4 at 0.6008 0.7526 0.8997; neighbours 1 Te at 1.90 Å, 1 Li at 2.05 Å, 1 Nb at 2.28 Å, 1 Cu at 2.45 Å
O ×2 at 0.5152 0.0000 0.1916; neighbours 1 Li at 1.99 Å, 2 Nb at 2.02 Å
Volume 343.5 Å³ per formula unit, formation energy -1250 kcal/mol

---

### Li4Cu3Ti2Nb3O16
Space group P1 (No. 1), 28 atoms in the conventional cell
Cell: a = 5.914 Å, b = 6.043 Å, c = 9.684 Å, α = 92.53 °, β = 90.45 °, γ = 118.78 °
Li ×1 at 0.3273 0.6449 0.9225; neighbours 4 O at 1.88–2.30 Å
Li ×1 at 0.9982 0.0068 0.9903; neighbours 4 O at 1.84–2.13 Å
Li ×1 at 0.9365 0.8204 0.4635; neighbours 4 O at 1.90–2.46 Å
Li ×1 at 0.6423 0.2996 0.3980; neighbours 4 O at 1.91–2.04 Å
Ti ×1 at 0.3929 0.7143 0.4730; neighbours 6 O at 1.83–2.39 Å
Ti ×1 at 0.6654 0.3665 0.0025; neighbours 6 O at 1.83–2.34 Å
Nb ×1 at 0.1486 0.3408 0.2287; neighbours 6 O at 1.88–2.17 Å
Nb ×1 at 0.3357 0.1276 0.7158; neighbours 6 O at 1.89–2.17 Å
Nb ×1 at 0.8933 0.2462 0.7051; neighbours 6 O at 1.82–2.28 Å
Cu ×1 at 0.1811 0.8414 0.2017; neighbours 6 O at 1.92–2.47 Å
Cu ×1 at 0.6668 0.8278 0.2066; neighbours 6 O at 1.92–2.39 Å
Cu ×1 at 0.6641 0.6828 0.7275; neighbours 4 O at 1.88–2.46 Å
O ×1 at 0.2036 0.8464 0.5872; neighbours 1 Nb at 1.89 Å, 1 Li at 1.92 Å, 1 Ti at 1.98 Å
O ×1 at 0.4804 0.9479 0.3418; neighbours 1 Ti at 1.83 Å, 1 Li at 1.91 Å, 2 Cu at 2.04 Å
O ×1 at 0.3308 0.6518 0.1172; neighbours 1 Li at 1.88 Å, 2 Cu at 1.92 Å, 1 Nb at 2.03 Å
O ×1 at 0.0093 0.0022 0.2998; neighbours 1 Li at 1.90 Å, 2 Cu at 1.94–1.96 Å, 1 Nb at 1.96 Å
O ×1 at 0.0103 0.0251 0.8016; neighbours 1 Li at 1.84 Å, 2 Nb at 1.92–2.03 Å, 1 Cu at 2.18 Å
O ×1 at 0.7001 0.8851 0.5749; neighbours 1 Ti at 1.85 Å, 1 Cu at 1.91 Å, 1 Li at 1.95 Å, 1 Nb at 2.23 Å
O ×1 at 0.0262 0.4920 0.3600; neighbours 1 Nb at 1.88 Å, 2 Li at 2.04–2.46 Å, 1 Ti at 2.18 Å, 1 Cu at 2.47 Å
O ×1 at 0.4651 0.4922 0.3600; neighbours 1 Ti at 1.90 Å, 1 Li at 1.95 Å, 1 Nb at 2.04 Å, 1 Cu at 2.39 Å
O ×1 at 0.8416 0.6849 0.0841; neighbours 1 Ti at 1.83 Å, 1 Li at 1.98 Å, 2 Cu at 2.00–2.06 Å
O ×1 at 0.2002 0.3546 0.6111; neighbours 2 Nb at 1.87–2.17 Å, 1 Ti at 2.39 Å
O ×1 at 0.4907 0.4419 0.8585; neighbours 1 Cu at 1.88 Å, 1 Ti at 1.93 Å, 1 Li at 1.98 Å, 1 Nb at 2.10 Å
O ×1 at 0.9732 0.4738 0.8510; neighbours 1 Nb at 1.82 Å, 1 Li at 1.94 Å, 1 Ti at 2.21 Å
O ×1 at 0.6553 0.3138 0.6049; neighbours 2 Nb at 1.91–2.02 Å, 1 Li at 2.00 Å, 1 Cu at 2.46 Å
O ×1 at 0.3623 0.2115 0.0970; neighbours 1 Ti at 1.85 Å, 1 Li at 2.13 Å, 1 Nb at 2.17 Å, 1 Cu at 2.26 Å
O ×1 at 0.5329 0.0376 0.8315; neighbours 2 Nb at 1.89–2.28 Å, 1 Li at 2.30 Å, 1 Ti at 2.34 Å
O ×1 at 0.8645 0.2171 0.0920; neighbours 1 Nb at 1.95 Å, 1 Ti at 2.01 Å, 1 Li at 2.02 Å, 1 Cu at 2.39 Å
Volume 302.8 Å³ per formula unit, formation energy -1542 kcal/mol

---

# Crystal structures (±0.03 eV/atom)

### LiCu3Ti3NbO12
Space group P1 (No. 1), 20 atoms in the conventional cell
Cell: a = 6.371 Å, b = 6.402 Å, c = 6.411 Å, α = 109.27 °, β = 109.40 °, γ = 109.37 °
Li ×1 at 0.0574 0.1026 0.1217; neighbours 4 O at 2.04–2.42 Å
Ti ×1 at 0.5256 0.5251 0.5217; neighbours 6 O at 1.87–2.06 Å
Ti ×1 at 0.9965 0.5141 0.0146; neighbours 6 O at 1.84–2.09 Å
Ti ×1 at 0.0128 0.0203 0.5210; neighbours 6 O at 1.84–2.11 Å
Nb ×1 at 0.4970 0.0082 0.0001; neighbours 6 O at 1.93–2.02 Å
Cu ×1 at 0.4979 0.0054 0.4975; neighbours 4 O at 1.95 Å
Cu ×1 at 0.4988 0.5062 0.0032; neighbours 4 O at 1.95–1.96 Å
Cu ×1 at 0.0024 0.4990 0.4961; neighbours 4 O at 1.95–1.97 Å
O ×1 at 0.8173 0.5075 0.6849; neighbours 2 Ti at 1.87–2.02 Å, 1 Cu at 1.95 Å
O ×1 at 0.4821 0.3069 0.1789; neighbours 1 Nb at 1.93 Å, 1 Cu at 1.96 Å, 1 Ti at 2.04 Å, 1 Li at 2.42 Å
O ×1 at 0.8722 0.6918 0.1787; neighbours 2 Ti at 1.84–2.11 Å, 1 Cu at 1.95 Å
O ×1 at 0.6887 0.8209 0.5056; neighbours 2 Ti at 1.89–1.98 Å, 1 Cu at 1.96 Å
O ×1 at 0.3053 0.8204 0.1246; neighbours 1 Ti at 1.95 Å, 1 Cu at 1.96 Å, 1 Nb at 1.97 Å
O ×1 at 0.8227 0.1245 0.2985; neighbours 1 Cu at 1.97 Å, 1 Nb at 1.98 Å, 1 Ti at 1.99 Å, 1 Li at 2.17 Å
O ×1 at 0.1801 0.8706 0.6845; neighbours 1 Ti at 1.94 Å, 1 Cu at 1.95 Å, 1 Nb at 1.97 Å
O ×1 at 0.3005 0.1825 0.4799; neighbours 2 Ti at 1.94–2.05 Å, 1 Cu at 1.95 Å, 1 Li at 2.07 Å
O ×1 at 0.6907 0.1837 0.8700; neighbours 1 Cu at 1.96 Å, 1 Nb at 1.97 Å, 1 Ti at 1.98 Å
O ×1 at 0.1249 0.3076 0.8149; neighbours 2 Ti at 1.84–2.09 Å, 1 Cu at 1.95 Å
O ×1 at 0.5097 0.6918 0.8166; neighbours 1 Ti at 1.89 Å, 1 Cu at 1.95 Å, 1 Nb at 2.02 Å
O ×1 at 0.1785 0.4831 0.2981; neighbours 2 Ti at 1.92–2.06 Å, 1 Cu at 1.95 Å, 1 Li at 2.04 Å
Volume 202.2 Å³ per formula unit, formation energy -2.391 eV/atom

---

### Li4Cu3Nb2V3O16
Space group P1 (No. 1), 28 atoms in the conventional cell
Cell: a = 5.798 Å, b = 5.858 Å, c = 9.700 Å, α = 91.73 °, β = 90.78 °, γ = 118.62 °
Li ×1 at 0.6844 0.3225 0.0863; neighbours 4 O at 1.98–2.07 Å
Li ×1 at 0.9895 0.9903 0.0090; neighbours 4 O at 1.85–1.94 Å
Li ×1 at 0.0131 0.9938 0.5181; neighbours 4 O at 1.83–2.02 Å
Li ×1 at 0.3248 0.7004 0.5940; neighbours 4 O at 1.92–1.97 Å
Nb ×1 at 0.6735 0.3123 0.5101; neighbours 6 O at 1.85–2.29 Å
Nb ×1 at 0.3214 0.6620 0.0011; neighbours 6 O at 1.83–2.28 Å
V ×1 at 0.7866 0.6555 0.7678; neighbours 6 O at 1.70–2.24 Å
V ×1 at 0.6617 0.7936 0.2780; neighbours 6 O at 1.70–2.12 Å
V ×1 at 0.1778 0.8201 0.2817; neighbours 6 O at 1.84–2.14 Å
Cu ×1 at 0.8347 0.1819 0.7919; neighbours 6 O at 1.89–2.34 Å
Cu ×1 at 0.3323 0.1660 0.7940; neighbours 6 O at 1.90–2.44 Å
Cu ×1 at 0.1709 0.3319 0.2934; neighbours 6 O at 1.97–2.31 Å
O ×1 at 0.8085 0.1323 0.4101; neighbours 1 Nb at 1.85 Å, 1 Li at 2.02 Å, 1 V at 2.12 Å, 1 Cu at 2.20 Å
O ×1 at 0.5146 0.0632 0.6482; neighbours 1 Nb at 1.91 Å, 1 Li at 1.92 Å, 2 Cu at 2.02–2.12 Å
O ×1 at 0.6743 0.3569 0.8824; neighbours 2 Cu at 1.89–1.92 Å, 1 V at 1.94 Å, 1 Li at 2.00 Å
O ×1 at 0.9921 0.9998 0.7062; neighbours 1 Li at 1.83 Å, 2 Cu at 1.89–1.90 Å, 1 V at 1.91 Å
O ×1 at 0.0088 0.9861 0.1990; neighbours 1 Li at 1.85 Å, 2 V at 1.87–1.96 Å, 1 Cu at 1.97 Å
O ×1 at 0.3333 0.1711 0.4077; neighbours 1 Cu at 1.97 Å, 1 Nb at 1.97 Å, 1 Li at 1.99 Å, 1 V at 2.14 Å
O ×1 at 0.9624 0.5236 0.6418; neighbours 1 Li at 1.92 Å, 1 Nb at 1.96 Å, 1 V at 1.96 Å, 1 Cu at 2.34 Å
O ×1 at 0.5343 0.5426 0.6488; neighbours 1 V at 1.70 Å, 1 Li at 1.92 Å, 1 Nb at 2.29 Å, 1 Cu at 2.44 Å
O ×1 at 0.1636 0.3206 0.9248; neighbours 1 Nb at 1.88 Å, 1 Li at 1.92 Å, 2 Cu at 2.05–2.08 Å
O ×1 at 0.8412 0.6660 0.3960; neighbours 2 V at 1.93–2.07 Å, 1 Li at 2.02 Å, 1 Nb at 2.17 Å
O ×1 at 0.5351 0.5426 0.1590; neighbours 1 V at 1.70 Å, 1 Li at 1.98 Å, 1 Nb at 2.28 Å, 1 Cu at 2.31 Å
O ×1 at 0.0516 0.5181 0.1625; neighbours 1 V at 1.90 Å, 1 Li at 1.99 Å, 1 Cu at 2.02 Å, 1 Nb at 2.12 Å
O ×1 at 0.3426 0.6860 0.3910; neighbours 2 V at 1.84–2.00 Å, 1 Li at 1.97 Å, 1 Cu at 2.02 Å
O ×1 at 0.6491 0.8081 0.9133; neighbours 1 Nb at 1.90 Å, 1 Li at 1.94 Å, 1 V at 2.02 Å, 1 Cu at 2.30 Å
O ×1 at 0.4803 0.9545 0.1632; neighbours 2 V at 1.95–2.05 Å, 1 Li at 2.07 Å, 1 Nb at 2.13 Å
O ×1 at 0.1378 0.7982 0.9126; neighbours 1 Nb at 1.83 Å, 1 Li at 1.94 Å, 1 V at 2.24 Å, 1 Cu at 2.26 Å
Volume 288.9 Å³ per formula unit, formation energy -2.203 eV/atom

---

### LiCu6Nd14O28
Space group C2/m (No. 12), 98 atoms in the conventional cell
Cell: a = 12.399 Å, b = 11.961 Å, c = 8.767 Å, β = 98.13 °
Li ×2 at 0.0000 0.0000 0.0000; neighbours 4 O at 2.02–2.04 Å
Nd ×4 at 0.5000 0.1475 0.0000; neighbours 8 O at 2.31–2.65 Å
Nd ×8 at 0.2132 0.1461 0.1416; neighbours 8 O at 2.31–2.65 Å
Nd ×8 at 0.4287 0.6459 0.2840; neighbours 8 O at 2.31–2.65 Å
Nd ×8 at 0.6428 0.1484 0.4294; neighbours 8 O at 2.31–2.64 Å
Cu ×4 at 0.1434 0.0000 0.4276; neighbours 4 O at 1.90–1.98 Å
Cu ×4 at 0.4297 0.0000 0.2856; neighbours 4 O at 1.94–1.96 Å
Cu ×4 at 0.7136 0.0000 0.1441; neighbours 4 O at 1.90–1.99 Å
O ×4 at 0.3594 0.0000 0.0720; neighbours 2 Cu at 1.95–1.98 Å, 4 Nd at 2.62–2.65 Å
O ×4 at 0.0741 0.0000 0.2202; neighbours 1 Cu at 1.90 Å, 1 Li at 2.02 Å, 4 Nd at 2.61 Å
O ×8 at 0.3573 0.7503 0.0711; neighbours 4 Nd at 2.31–2.33 Å
O ×8 at 0.2854 0.7500 0.3564; neighbours 4 Nd at 2.31–2.33 Å
O ×2 at 0.5000 0.5000 0.5000; neighbours 2 Cu at 1.97 Å, 4 Nd at 2.63 Å
O ×8 at 0.5711 0.7499 0.2138; neighbours 4 Nd at 2.31 Å
O ×4 at 0.2883 0.0000 0.3562; neighbours 2 Cu at 1.94–1.98 Å, 4 Nd at 2.64 Å
O ×4 at 0.8518 0.0000 0.0747; neighbours 1 Cu at 1.90 Å, 1 Li at 2.04 Å, 4 Nd at 2.61 Å
O ×4 at 0.5724 0.0000 0.2151; neighbours 2 Cu at 1.94–1.95 Å, 4 Nd at 2.64 Å
O ×4 at 0.7853 0.0000 0.3616; neighbours 2 Cu at 1.93–1.99 Å, 4 Nd at 2.63–2.65 Å
O ×4 at 0.5000 0.7489 0.5000; neighbours 4 Nd at 2.31–2.33 Å
O ×2 at 0.5000 0.0000 0.5000; neighbours 2 Cu at 1.96 Å, 4 Nd at 2.64 Å
Volume 643.6 Å³ per formula unit, formation energy -2.997 eV/atom

---

### Li3CuNi2O6
Space group P-1 (No. 2), 12 atoms in the conventional cell
Cell: a = 2.890 Å, b = 5.772 Å, c = 6.356 Å, α = 75.64 °, β = 76.91 °, γ = 87.63 °
Li ×1 at 0.5000 0.5000 0.0000; neighbours 6 O at 2.03–2.16 Å
Li ×2 at 0.1716 0.8357 0.6627; neighbours 6 O at 2.03–2.14 Å
Cu ×1 at 0.5000 0.0000 0.0000; neighbours 6 O at 1.96–2.01 Å
Ni ×2 at 0.1586 0.3329 0.6648; neighbours 6 O at 1.88–2.10 Å
O ×2 at 0.6258 0.0959 0.6738; neighbours 2 Ni at 1.88–2.08 Å, 1 Cu at 1.96 Å, 3 Li at 2.03–2.13 Å
O ×2 at 0.3027 0.4263 0.3494; neighbours 3 Ni at 1.89–2.10 Å, 3 Li at 2.10 Å
O ×2 at 0.0034 0.7567 0.0195; neighbours 1 Ni at 1.90 Å, 2 Cu at 1.98–2.01 Å, 3 Li at 2.03–2.16 Å
Volume 100.0 Å³ per formula unit, formation energy -1.433 eV/atom

---

### Li5Cu2Ni3O10
Space group P-1 (No. 2), 20 atoms in the conventional cell
Cell: a = 4.901 Å, b = 5.161 Å, c = 7.527 Å, α = 103.40 °, β = 105.30 °, γ = 102.25 °
Li ×2 at 0.1956 0.9247 0.4172; neighbours 5 O at 1.95–2.16 Å
Li ×2 at 0.3872 0.2875 0.7754; neighbours 6 O at 1.95–2.34 Å
Li ×1 at 0.5000 0.5000 0.5000; neighbours 6 O at 1.96–2.34 Å
Cu ×2 at 0.1008 0.6986 0.6968; neighbours 5 O at 1.80–2.30 Å
Ni ×1 at 0.0000 0.5000 0.0000; neighbours 6 O at 1.88–2.06 Å
Ni ×2 at 0.6991 0.8983 0.8985; neighbours 6 O at 1.85–2.18 Å
O ×2 at 0.0375 0.1475 0.8821; neighbours 3 Ni at 1.90–1.92 Å, 2 Li at 2.14 Å
O ×2 at 0.3495 0.7168 0.9386; neighbours 1 Cu at 1.87 Å, 3 Ni at 1.90–2.18 Å, 2 Li at 2.21–2.34 Å
O ×2 at 0.1398 0.2845 0.5250; neighbours 2 Cu at 1.80–2.30 Å, 4 Li at 1.95–1.98 Å
O ×2 at 0.2201 0.4648 0.2348; neighbours 1 Cu at 1.87 Å, 2 Ni at 1.88–2.08 Å, 2 Li at 2.04–2.10 Å
O ×2 at 0.4394 0.9113 0.6738; neighbours 1 Ni at 1.85 Å, 1 Cu at 1.86 Å, 4 Li at 2.01–2.34 Å
Volume 170.9 Å³ per formula unit, formation energy -1.390 eV/atom

---

### Li4CuNi3O8
Space group C2/m (No. 12), 32 atoms in the conventional cell
Cell: a = 10.308 Å, b = 5.490 Å, c = 5.642 Å, β = 122.37 °
Li ×2 at 0.5000 0.0000 0.0000; neighbours 6 O at 1.98–2.10 Å
Li ×2 at 0.5000 0.5000 0.0000; neighbours 6 O at 2.06–2.22 Å
Li ×4 at 0.2500 0.7500 0.5000; neighbours 6 O at 2.04–2.22 Å
Cu ×2 at 0.0000 0.0000 0.5000; neighbours 6 O at 1.84–2.38 Å
Ni ×4 at 0.2500 0.7500 0.0000; neighbours 6 O at 1.88–2.14 Å
Ni ×2 at 0.5000 0.0000 0.5000; neighbours 6 O at 1.89–2.14 Å
O ×4 at 0.2725 0.0000 0.7983; neighbours 2 Ni at 1.88 Å, 3 Li at 1.98–2.09 Å, 1 Cu at 2.38 Å
O ×4 at 0.2456 0.5000 0.7642; neighbours 3 Ni at 1.90–2.14 Å, 3 Li at 2.04–2.22 Å
O ×8 at 0.4954 0.2558 0.2722; neighbours 1 Cu at 1.84 Å, 2 Ni at 1.89–2.14 Å, 3 Li at 2.06–2.22 Å
Volume 134.8 Å³ per formula unit, formation energy -1.463 eV/atom